Relaxed crystal structure (calculated, from a machine-learned potential, ±0.03 eV/atom)

### Na7NbO6
Space group R3 (No. 146), 42 atoms in the conventional cell
Cell: a = 6.386 Å, c = 15.304 Å
Na ×9 at 0.3274 0.0609 0.5579; neighbours 5 O at 2.25–2.89 Å
Na ×9 at 0.6058 0.9182 0.4362; neighbours 5 O at 2.23–2.88 Å
Na ×3 at 0.0000 0.0000 0.3449; neighbours 6 O at 2.39–2.75 Å
Nb ×3 at 0.0000 0.0000 0.9964; neighbours 6 O at 2.00–2.07 Å
O ×9 at 0.3805 0.0855 0.4049; neighbours 1 Nb at 2.07 Å, 6 Na at 2.23–2.89 Å
O ×9 at 0.5925 0.9265 0.5902; neighbours 1 Nb at 2.00 Å, 6 Na at 2.25–2.88 Å
Volume 180.1 Å³ per formula unit, formation energy -1.926 eV/atom

Relaxed crystal structures (±0.05 eV per atom)

### LiMg6Co
Space group Amm2 (No. 38), 16 atoms in the conventional cell
Cell: a = 4.685 Å, b = 6.938 Å, c = 9.542 Å
Li ×2 at 0.0000 0.0000 0.6077; neighbours 10 Mg at 2.85–3.24 Å
Mg ×4 at 0.5000 0.2313 0.6329; neighbours 2 Li at 2.85 Å, 2 Co at 2.95 Å, 9 Mg at 2.95–3.47 Å
Mg ×2 at 0.5000 0.0000 0.3729; neighbours 10 Mg at 2.95–3.33 Å, 2 Li at 3.24 Å, 2 Co at 3.47 Å
Mg ×4 at 0.0000 0.2840 0.3669; neighbours 2 Co at 2.79 Å, 9 Mg at 2.89–3.47 Å, 2 Li at 2.89–3.03 Å
Mg ×2 at 0.0000 0.0000 0.1253; neighbours 10 Mg at 2.89–3.33 Å, 2 Co at 3.22 Å
Co ×2 at 0.5000 0.0000 0.8938; neighbours 12 Mg at 2.79–3.47 Å
Volume 155.1 Å³ per formula unit, formation energy 0.65 eV per formula unit

---

### AgClO3
Space group P2_13 (No. 198), 20 atoms in the conventional cell
Cell: a = 6.627 Å
Ag ×4 at 0.5731 0.5731 0.5731; neighbours 6 O at 2.46–2.54 Å
Cl ×4 at 0.5836 0.0836 0.4164; neighbours 3 O at 1.49 Å
O ×12 at 0.5118 0.6996 0.9161; neighbours 1 Cl at 1.49 Å, 2 Ag at 2.46–2.54 Å
Volume 72.8 Å³ per formula unit, formation energy -0.37 eV per formula unit

---

### LiTiS2O8
Space group Pc (No. 7), 96 atoms in the conventional cell
Cell: a = 9.233 Å, b = 9.070 Å, c = 13.364 Å, β = 90.24 °
Li ×2 at 0.7739 0.2801 0.6267; neighbours 5 O at 1.93–2.41 Å
Li ×2 at 0.7195 0.2056 0.1233; neighbours 5 O at 1.92–2.46 Å
Li ×2 at 0.2320 0.7970 0.8771; neighbours 5 O at 1.90–2.36 Å
Li ×2 at 0.0541 0.4762 0.3747; neighbours 6 O at 1.93–2.26 Å
Ti ×2 at 0.8579 0.1458 0.8751; neighbours 6 O at 1.99–2.12 Å
Ti ×2 at 0.6394 0.6446 0.8722; neighbours 6 O at 1.97–2.07 Å
Ti ×2 at 0.3566 0.1444 0.6290; neighbours 6 O at 1.99–2.07 Å
Ti ×2 at 0.1457 0.6491 0.6228; neighbours 6 O at 1.98–2.07 Å
S ×2 at 0.9290 0.1825 0.2753; neighbours 4 O at 1.45–1.49 Å
S ×2 at 0.8462 0.5561 0.5107; neighbours 4 O at 1.43–1.49 Å
S ×2 at 0.6478 0.0583 0.5087; neighbours 4 O at 1.45–1.50 Å
S ×2 at 0.5735 0.3177 0.7801; neighbours 4 O at 1.41–1.52 Å
S ×2 at 0.4276 0.8198 0.7238; neighbours 4 O at 1.43–1.49 Å
S ×2 at 0.3450 0.5633 0.9881; neighbours 4 O at 1.44–1.50 Å
S ×2 at 0.1507 0.0590 0.9914; neighbours 4 O at 1.44–1.49 Å
S ×2 at 0.0743 0.6787 0.2226; neighbours 4 O at 1.43–1.51 Å
O ×2 at 0.0067 0.5518 0.5200; neighbours 1 S at 1.49 Å, 1 Ti at 2.07 Å, 1 Li at 2.11 Å
O ×2 at 0.9805 0.2672 0.6451; neighbours 1 S at 1.43 Å, 1 Li at 1.93 Å
O ×2 at 0.9760 0.7777 0.6730; neighbours 1 S at 1.48 Å, 1 Ti at 2.07 Å, 1 Li at 2.46 Å
O ×2 at 0.9281 0.0214 0.2832; neighbours 1 S at 1.47 Å, 1 Ti at 2.06 Å
O ×2 at 0.8181 0.5282 0.9175; neighbours 1 S at 1.48 Å, 1 Ti at 2.05 Å, 1 Li at 2.26 Å
O ×2 at 0.7993 0.2891 0.9933; neighbours 1 S at 1.49 Å, 1 Li at 2.04 Å, 1 Ti at 2.12 Å
O ×2 at 0.7768 0.2368 0.2808; neighbours 1 S at 1.49 Å, 1 Ti at 2.07 Å, 1 Li at 2.19 Å
O ×2 at 0.7741 0.4982 0.5970; neighbours 1 S at 1.43 Å, 1 Li at 2.02 Å
O ×2 at 0.7264 0.0080 0.5963; neighbours 1 S at 1.45 Å, 1 Li at 1.97 Å
O ×2 at 0.7271 0.2581 0.7814; neighbours 1 S at 1.52 Å, 1 Ti at 2.01 Å, 1 Li at 2.12 Å
O ×2 at 0.6906 0.2158 0.4900; neighbours 1 S at 1.50 Å, 1 Li at 2.06 Å, 1 Ti at 2.07 Å
O ×2 at 0.6853 0.0247 0.9179; neighbours 1 S at 1.47 Å, 1 Ti at 2.02 Å
O ×2 at 0.5899 0.4817 0.7809; neighbours 1 S at 1.50 Å, 1 Ti at 1.97 Å
O ×2 at 0.5232 0.7209 0.1774; neighbours 1 S at 1.49 Å, 1 Ti at 2.07 Å, 1 Li at 2.41 Å
O ×2 at 0.5183 0.7582 0.6479; neighbours 1 S at 1.43 Å, 1 Li at 1.92 Å
O ×2 at 0.4908 0.0507 0.5230; neighbours 1 S at 1.46 Å, 1 Ti at 2.07 Å
O ×2 at 0.5013 0.5504 0.9716; neighbours 1 S at 1.47 Å, 1 Ti at 2.03 Å
O ×2 at 0.4871 0.7370 0.3588; neighbours 1 S at 1.41 Å
O ×2 at 0.4760 0.7811 0.8268; neighbours 1 S at 1.49 Å, 1 Ti at 2.04 Å, 1 Li at 2.36 Å
O ×2 at 0.4203 0.9820 0.7195; neighbours 1 S at 1.47 Å, 1 Ti at 1.99 Å
O ×2 at 0.3109 0.5241 0.5775; neighbours 1 S at 1.47 Å, 1 Ti at 2.00 Å
O ×2 at 0.3084 0.7204 0.0119; neighbours 1 S at 1.50 Å, 1 Ti at 2.04 Å, 1 Li at 2.05 Å
O ×2 at 0.2758 0.7632 0.7196; neighbours 1 S at 1.49 Å, 1 Ti at 2.04 Å, 1 Li at 2.17 Å
O ×2 at 0.2604 0.5263 0.9005; neighbours 1 S at 1.44 Å, 1 Li at 1.93 Å
O ×2 at 0.2231 0.0026 0.9046; neighbours 1 S at 1.44 Å, 1 Li at 1.90 Å
O ×2 at 0.2216 0.7378 0.2163; neighbours 1 S at 1.46 Å, 1 Ti at 2.02 Å
O ×2 at 0.1950 0.7870 0.5129; neighbours 1 S at 1.48 Å, 1 Ti at 1.98 Å
O ×2 at 0.1808 0.0277 0.5826; neighbours 1 S at 1.48 Å, 1 Ti at 2.03 Å
O ×2 at 0.0848 0.5129 0.2207; neighbours 1 S at 1.51 Å, 1 Ti at 2.05 Å, 1 Li at 2.11 Å
O ×2 at 0.0177 0.7094 0.3247; neighbours 1 S at 1.49 Å, 1 Ti at 2.09 Å, 1 Li at 2.24 Å
O ×2 at 0.0207 0.2513 0.3507; neighbours 1 S at 1.45 Å, 2 Li at 2.03–2.09 Å
O ×2 at 0.9909 0.0590 0.9764; neighbours 1 S at 1.49 Å, 1 Ti at 1.99 Å
Volume 139.9 Å³ per formula unit, formation energy -24.84 eV per formula unit